Relaxed crystal structures (calculated, ±5 kJ/mol per atom)

### Hf9Re4S
Space group P6_3/mmc (No. 194), 28 atoms in the conventional cell
Cell: a = 8.539 Å, c = 8.493 Å
Hf ×12 at 0.1953 0.8047 0.4464; neighbours 1 S at 2.64 Å, 4 Re at 2.87–3.01 Å
Hf ×6 at 0.5453 0.4547 0.2500; neighbours 2 Re at 2.87 Å, 1 S at 3.13 Å
Re ×6 at 0.8902 0.1098 0.2500; neighbours 4 Re at 2.67–2.81 Å, 8 Hf at 2.87–3.01 Å
Re ×2 at 0.0000 0.0000 0.5000; neighbours 6 Re at 2.67 Å, 6 Hf at 2.92 Å
S ×2 at 0.3333 0.6667 0.2500; neighbours 9 Hf at 2.64–3.13 Å
Volume 268.2 Å³ per formula unit, formation energy -641 kJ/mol

### HfReSi2
Space group Pbam (No. 55), 48 atoms in the conventional cell
Cell: a = 9.117 Å, b = 9.997 Å, c = 8.047 Å
Hf ×4 at 0.1691 0.8219 0.5000; neighbours 7 Si at 2.77–2.85 Å, 6 Re at 3.07–3.17 Å, 4 Hf at 3.34–3.38 Å
Hf ×8 at 0.6746 0.9505 0.7480; neighbours 8 Si at 2.71–2.89 Å, 4 Re at 2.99–3.05 Å, 5 Hf at 3.33–4.06 Å
Re ×8 at 0.0841 0.2615 0.7495; neighbours 6 Si at 2.40–2.64 Å, 1 Re at 2.72 Å, 5 Hf at 2.99–3.17 Å
Re ×4 at 0.0000 0.0000 0.7455; neighbours 6 Si at 2.52 Å, 2 Re at 2.72 Å, 4 Hf at 3.01–3.07 Å
Si ×4 at 0.3675 0.6023 0.5000; neighbours 4 Re at 2.53–2.60 Å, 5 Hf at 2.71–2.85 Å
Si ×4 at 0.4646 0.8860 0.5000; neighbours 1 Si at 2.37 Å, 2 Re at 2.40 Å, 6 Hf at 2.77–2.87 Å
Si ×4 at 0.3747 0.5959 0.0000; neighbours 4 Re at 2.53–2.64 Å, 2 Hf at 2.77 Å
Si ×4 at 0.4618 0.8854 0.0000; neighbours 1 Si at 2.39 Å, 2 Re at 2.40 Å, 4 Hf at 2.88 Å
Si ×8 at 0.8330 0.1807 0.8544; neighbours 1 Si at 2.34 Å, 3 Re at 2.49–2.57 Å, 3 Hf at 2.83–2.85 Å
Volume 61.1 Å³ per formula unit, formation energy -241 kJ/mol

### HfTaRe2
Space group Fm-3m (No. 225), 16 atoms in the conventional cell
Cell: a = 6.423 Å
Hf ×4 at 0.0000 0.0000 0.0000; neighbours 8 Re at 2.78 Å, 6 Ta at 3.21 Å
Ta ×4 at 0.5000 0.5000 0.5000; neighbours 8 Re at 2.78 Å, 6 Hf at 3.21 Å
Re ×8 at 0.2500 0.2500 0.7500; neighbours 4 Ta at 2.78 Å, 4 Hf at 2.78 Å, 6 Re at 3.21 Å
Volume 66.2 Å³ per formula unit, formation energy -158 kJ/mol


Relaxed crystal structures (±0.05 eV/atom)

### Hf2Rh
Space group Fd-3m (No. 227), 96 atoms in the conventional cell, origin choice 2
Cell: a = 12.255 Å
Hf ×16 at 0.5000 0.7500 0.2500
Hf ×48 at 0.3750 0.8750 0.6888
Rh ×32 at 0.7793 0.9707 0.9707
Volume 57.5 Å³ per formula unit, formation energy -0.613 eV/atom
Same arrangement of atoms: Ti2Co, Hf2Co, Zr2Co, Hf2Os

---

### HfRhSb
Space group F-43m (No. 216), 12 atoms in the conventional cell
Cell: a = 6.403 Å
Hf ×4 at 0.7500 0.7500 0.7500
Sb ×4 at 0.5000 0.5000 0.5000
Rh ×4 at 0.0000 0.0000 0.0000
Volume 65.6 Å³ per formula unit, formation energy -0.186 eV/atom
Same arrangement of atoms: VNiGa, ScCoTe, LiAgTe, VRhGe

---

### HfRhSn
Space group P-62m (No. 189), 9 atoms in the conventional cell
Cell: a = 7.298 Å, c = 3.566 Å
Hf ×3 at 0.0000 0.3957 0.0000
Sn ×3 at 0.0000 0.7313 0.5000
Rh ×2 at 0.3333 0.6667 0.5000
Rh ×1 at 0.0000 0.0000 0.0000
Volume 54.8 Å³ per formula unit, formation energy -0.838 eV/atom
Same arrangement of atoms: CeAuCd, YbRhSn, ZrCoSn, YbPdTl